Lowest-energy products of mixtures of solids, 0 K (calculated, machine-learned potential)

PuSe2 + Yb2Se3: no products of lower energy found
WCl6 + 2 Tm -> W + 2 TmCl3   -1393 ± 17 kJ/mol
WBr4 + 2 Fe -> W + 2 FeBr2   -218 ± 13 kJ/mol
ZnCl2 + GaCl3: no products of lower energy found
Tm2Se3 + 2 Tb -> Tm + 2 TbSe + TmSe   -154 ± 30 kJ/mol
24 P2S3 + 8 Na2S -> 7 P4S5 + 3 P4S7 + 8 Na2PS3   -1227 ± 90 kJ/mol
NiTe + 2 Na -> Ni + Na2Te   -266 ± 15 kJ/mol
Ag2O + Re2O7 -> 2 AgReO4   -177 ± 19 kJ/mol

* * *

HfO2 + In: no products of lower energy found
PbS + Bi2S3: no products of lower energy found
EuCl3 + Li = EuCl2 + LiCl   -307 ± 10 kJ/mol
SmBr3 + Hg2Br2: no products of lower energy found
HfSe2 + Sn: no products of lower energy found
PdS2 + Al2S3: no products of lower energy found
AcN + Mn: no products of lower energy found
CoF3 + CF4: no products of lower energy found

* * *

3 H2S + 2 Cr ⟶ 3 H2 + Cr2S3   -277 ± 60 kJ/mol
PbCl4 + 2 Be ⟶ Pb + 2 BeCl2   -656 ± 13 kJ/mol
BaI2 + MgI2: no products of lower energy found

* * *

SnO2 + Fe2O3: no products of lower energy found
9 PdTe2 + 7 Ir ⟶ 7 IrTe2 + Pd9Te4   −169 ± 130 kJ/mol
TbF3 + Pd: no products of lower energy found